Relaxed crystal structures (computed, from a machine-learned potential, ±0.05 eV/atom)

### Zr6Pt7Al16
Space group Fm-3m (No. 225), 116 atoms in the conventional cell
Cell: a = 12.301 Å
Zr ×24 at 0.0000 0.0000 0.1865
Al ×32 at 0.6200 0.6200 0.3800
Al ×32 at 0.8349 0.8349 0.1651
Pt ×4 at 0.5000 0.0000 0.0000
Pt ×24 at 0.7500 0.2500 0.0000
Volume 465.4 Å³ per formula unit, formation energy -0.946 eV/atom
Same arrangement of atoms: Sc6Ni7Al16, Zr6Cu7Zn16, Hf6Co7Al16

### Cs2Mn3S4
Space group Ibam (No. 72), 36 atoms in the conventional cell
Cell: a = 5.938 Å, b = 11.453 Å, c = 14.050 Å
Cs ×8 at 0.2333 0.1193 0.5000
Mn ×4 at 0.0000 0.5000 0.2500
Mn ×8 at 0.5000 0.7294 0.2500
S ×16 at 0.7792 0.6337 0.3479
Volume 238.9 Å³ per formula unit, formation energy -1.330 eV/atom

### Zr3NbAl12
Space group P4mm (No. 99), 16 atoms in the conventional cell
Cell: a = 3.964 Å, c = 17.059 Å
Zr ×1 at 0.0000 0.0000 0.8813
Zr ×1 at 0.0000 0.0000 0.1231
Zr ×1 at 0.5000 0.5000 0.6165
Nb ×1 at 0.5000 0.5000 0.3814
Al ×2 at 0.5000 0.0000 0.0016
Al ×2 at 0.0000 0.5000 0.4965
Al ×1 at 0.5000 0.5000 0.1260
Al ×1 at 0.0000 0.0000 0.6221
Al ×1 at 0.0000 0.0000 0.3738
Al ×1 at 0.5000 0.5000 0.8752
Al ×2 at 0.0000 0.5000 0.2536
Al ×2 at 0.5000 0.0000 0.7487
Volume 268.1 Å³ per formula unit, formation energy -0.474 eV/atom

### SrMg6HfO8
Space group P4/mmm (No. 123), 16 atoms in the conventional cell
Cell: a = 4.516 Å, c = 8.865 Å
Sr ×1 at 0.5000 0.5000 0.0000
Hf ×1 at 0.5000 0.5000 0.5000
Mg ×1 at 0.0000 0.0000 0.0000
Mg ×1 at 0.0000 0.0000 0.5000
Mg ×4 at 0.0000 0.5000 0.7495
O ×2 at 0.5000 0.5000 0.7338
O ×2 at 0.0000 0.0000 0.7531
O ×2 at 0.0000 0.5000 0.0000
O ×2 at 0.0000 0.5000 0.5000
Volume 180.8 Å³ per formula unit, formation energy -2.646 eV/atom
Same arrangement of atoms: Mg6CoMnO8, Mg6ZnNbO8, SrMg6CrO8, Mg6CdNiO8

### Na6Al2Ta2Si5SO24
Space group P1 (No. 1), 120 atoms in the conventional cell
Cell: a = 8.753 Å, b = 8.764 Å, c = 21.715 Å, α = 90.22 °, β = 90.30 °, γ = 119.86 °
Na: neighbours 5 to 8 O at 2.21–3.00 Å
Ta: neighbours 6 O at 1.86–2.20 Å
Al: neighbours 5 to 6 O at 1.77–2.23 Å
Si: neighbours 4 O at 1.57–1.70 Å
S: neighbours 4 O at 1.43–1.50 Å
O: neighbours 0 to 1 Si at 1.57–1.70 Å, 0 to 1 Al at 1.77–2.23 Å, 0 to 3 Na at 2.21–3.00 Å, 0 to 1 Ta at 1.86–2.20 Å, 0 to 1 S at 1.43–1.50 Å
Volume 481.6 Å³ per formula unit, formation energy -2.823 eV/atom

### TiPd2Al
Space group Fm-3m (No. 225), 16 atoms in the conventional cell
Cell: a = 6.186 Å
Ti ×4 at 0.0000 0.0000 0.5000
Al ×4 at 0.5000 0.0000 0.5000
Pd ×8 at 0.2500 0.7500 0.2500
Volume 59.2 Å³ per formula unit, formation energy -0.791 eV/atom
Same arrangement of atoms: NpPd2Sb, HoAg2In, LuScPd2, Sc2CoNi